# Crystal structures (calculated, from a machine-learned potential, ±4 kJ/mol per atom)

CsTh2Te6
Space group Amm2 (No. 38), 18 atoms in the conventional cell
Cell: a = 6.110 Å, b = 4.382 Å, c = 24.978 Å
Cs ×2 at 0.5000 0.0000 0.5026
Th ×2 at 0.5000 0.5000 0.8183
Th ×2 at 0.0000 0.0000 0.6817
Te ×2 at 0.5000 0.0000 0.7268
Te ×2 at 0.0000 0.5000 0.7732
Te ×4 at 0.7511 0.0000 0.8891
Te ×4 at 0.7514 0.5000 0.6113
Volume 334.3 Å³ per formula unit, formation energy -1120 kJ/mol

Cs3Ti3Te11
Space group P2_1/c (No. 14), 68 atoms in the conventional cell
Cell: a = 10.726 Å, b = 15.284 Å, c = 17.935 Å, β = 124.54 °
Cs ×4 at 0.7868 0.3808 0.0622
Cs ×4 at 0.9328 0.5274 0.3503
Cs ×4 at 0.4280 0.1091 0.8808
Ti ×4 at 0.8478 0.2008 0.3230
Ti ×4 at 0.4547 0.3097 0.6805
Ti ×4 at 0.1573 0.2825 0.4820
Te ×4 at 0.2852 0.4354 0.5491
Te ×4 at 0.0511 0.2913 0.3083
Te ×4 at 0.8599 0.1915 0.9515
Te ×4 at 0.4355 0.2986 0.0456
Te ×4 at 0.0999 0.5361 0.2198
Te ×4 at 0.9216 0.6072 0.0210
Te ×4 at 0.6426 0.3415 0.2666
Te ×4 at 0.4156 0.3471 0.8182
Te ×4 at 0.6427 0.4306 0.8131
Te ×4 at 0.6680 0.1649 0.1342
Te ×4 at 0.1893 0.2836 0.1368
Volume 605.5 Å³ per formula unit, formation energy -1378 kJ/mol

CsUTiTe5
Space group Pmma (No. 51), 16 atoms in the conventional cell
Cell: a = 6.104 Å, b = 8.243 Å, c = 10.399 Å
Cs ×2 at 0.2500 0.5000 0.2114
U ×2 at 0.2500 0.0000 0.6666
Ti ×2 at 0.5000 0.0000 0.0000
Te ×4 at 0.5000 0.7463 0.5000
Te ×4 at 0.2500 0.2455 0.8883
Te ×2 at 0.7500 0.0000 0.7766
Volume 261.6 Å³ per formula unit, formation energy -784 kJ/mol

CsYZnTe3
Space group Cmcm (No. 63), 24 atoms in the conventional cell
Cell: a = 4.366 Å, b = 16.618 Å, c = 11.568 Å
Cs ×4 at 0.5000 0.2451 0.7500
Y ×4 at 0.5000 0.5000 0.0000
Zn ×4 at 0.0000 0.4602 0.7500
Te ×8 at 0.0000 0.3767 0.9440
Te ×4 at 0.0000 0.0595 0.7500
Volume 209.8 Å³ per formula unit, formation energy -771 kJ/mol